Crystal structures (calculated, machine-learned potential, ±1.2 kcal/mol per atom)

### Sr2Ca2Co3CuO12
Space group Pm (No. 6), 40 atoms in the conventional cell
Cell: a = 7.485 Å, b = 7.682 Å, c = 7.510 Å, β = 90.31 °
Sr ×1 at 0.7493 0.0000 0.7526
Sr ×1 at 0.7390 0.5000 0.7523
Sr ×1 at 0.2354 0.5000 0.7528
Sr ×1 at 0.2602 0.0000 0.2488
Ca ×1 at 0.7732 0.0000 0.2467
Ca ×1 at 0.7595 0.5000 0.2466
Ca ×1 at 0.2401 0.0000 0.7527
Ca ×1 at 0.2555 0.5000 0.2458
Co ×2 at 0.0012 0.7493 0.4978
Co ×2 at 0.5005 0.7516 0.0028
Co ×2 at 0.5007 0.7511 0.4972
Cu ×2 at 0.0015 0.7498 0.0014
O ×2 at 0.7377 0.7624 0.9806
O ×2 at 0.7383 0.7678 0.5220
O ×2 at 0.2628 0.7314 0.0316
O ×2 at 0.2609 0.7245 0.4667
O ×2 at 0.0255 0.7642 0.7367
O ×2 at 0.9690 0.7410 0.2620
O ×2 at 0.4755 0.7152 0.7492
O ×2 at 0.5329 0.7993 0.2509
O ×1 at 0.0105 0.0000 0.0098
O ×1 at 0.9862 0.5000 0.9995
O ×1 at 0.0185 0.0000 0.4854
O ×1 at 0.9753 0.5000 0.5095
O ×1 at 0.4742 0.0000 0.9585
O ×1 at 0.5183 0.5000 0.0469
O ×1 at 0.4670 0.0000 0.5415
O ×1 at 0.5252 0.5000 0.4525
Volume 215.9 Å³ per formula unit, formation energy -825 kcal/mol

---

### Li4Co3TiO8
Space group C2/c (No. 15), 64 atoms in the conventional cell
Cell: a = 9.939 Å, b = 5.705 Å, c = 10.066 Å, β = 109.21 °
Li ×4 at 0.5000 0.2482 0.2500
Li ×8 at 0.7480 0.5017 0.2447
Li ×4 at 0.0000 0.7478 0.7500
Ti ×4 at 0.7500 0.7500 0.5000
Co ×4 at 0.2500 0.2500 0.0000
Co ×4 at 0.5000 0.0000 0.5000
Co ×4 at 0.5000 0.5000 0.0000
O ×8 at 0.8756 0.7628 0.8895
O ×8 at 0.1279 0.0036 0.8893
O ×8 at 0.6367 0.0006 0.3827
O ×8 at 0.8736 0.7641 0.3842
Volume 134.7 Å³ per formula unit, formation energy -764 kcal/mol

---

### MnH11C5NO6
Space group Cc (No. 9), 96 atoms in the conventional cell
Cell: a = 14.317 Å, b = 8.306 Å, c = 8.760 Å, β = 121.32 °
Mn ×4 at 0.9997 0.2517 0.9995
H ×4 at 0.1897 0.6415 0.0735
H ×4 at 0.6939 0.3347 0.9871
H ×4 at 0.1281 0.8096 0.1111
H ×4 at 0.2492 0.3400 0.2460
H ×4 at 0.0131 0.5647 0.8258
H ×4 at 0.0321 0.9576 0.2371
H ×4 at 0.8619 0.2563 0.2502
H ×4 at 0.8119 0.4285 0.2817
H ×4 at 0.8820 0.2651 0.5403
H ×4 at 0.2929 0.6075 0.4060
H ×4 at 0.7367 0.2892 0.4311
C ×4 at 0.1953 0.7707 0.0963
C ×4 at 0.7479 0.7077 0.2476
C ×4 at 0.0371 0.4742 0.7608
C ×4 at 0.9740 0.0290 0.2550
C ×4 at 0.8034 0.2370 0.4224
N ×4 at 0.7997 0.3050 0.2635
O ×4 at 0.6578 0.6368 0.1654
O ×4 at 0.0514 0.5208 0.6381
O ×4 at 0.0485 0.3317 0.8159
O ×4 at 0.4389 0.4721 0.3480
O ×4 at 0.9465 0.1651 0.1793
O ×4 at 0.8387 0.6360 0.3335
Volume 222.5 Å³ per formula unit, formation energy -430 kcal/mol

---

### KMg6SiO8
Space group Pm (No. 6), 16 atoms in the conventional cell
Cell: a = 5.206 Å, b = 6.978 Å, c = 5.538 Å, β = 90.04 °
K ×1 at 0.0516 0.0000 0.0797
Mg ×1 at 0.5664 0.0000 0.4343
Mg ×1 at 0.5393 0.5000 0.4152
Mg ×2 at 0.5616 0.7516 0.9143
Mg ×2 at 0.0591 0.7449 0.5792
Si ×1 at 0.0527 0.5000 0.0668
O ×2 at 0.9396 0.6810 0.9150
O ×2 at 0.4397 0.7436 0.5754
O ×1 at 0.5390 0.0000 0.0771
O ×1 at 0.3751 0.5000 0.0719
O ×1 at 0.9276 0.0000 0.5330
O ×1 at 0.9485 0.5000 0.3544
Volume 201.2 Å³ per formula unit, formation energy -1005 kcal/mol

---

### Rb2CuSmCl6
Space group Fm-3m (No. 225), 40 atoms in the conventional cell
Cell: a = 10.348 Å
Rb ×8 at 0.2500 0.2500 0.2500
Sm ×4 at 0.5000 0.0000 0.0000
Cu ×4 at 0.0000 0.5000 0.5000
Cl ×24 at 0.7566 0.5000 0.5000
Volume 277.1 Å³ per formula unit, formation energy -486 kcal/mol
Same arrangement of atoms: Rb2NaTaI6, CoPb2ReO6, Ba2LaPaO6, Sr2NiPrO6

---

### Ce2UTe4
Space group I-42d (No. 122), 28 atoms in the conventional cell
Cell: a = 9.427 Å, c = 9.416 Å
Ce ×8 at 0.1248 0.2500 0.6250
U ×4 at 0.5000 0.0000 0.7500
Te ×16 at 0.3254 0.5754 0.2031
Volume 209.2 Å³ per formula unit, formation energy -246 kcal/mol
Same arrangement of atoms: CaCe2Te4

---

### CaEuZrTiO6
Space group F-43m (No. 216), 40 atoms in the conventional cell
Cell: a = 7.968 Å
Ca ×4 at 0.7500 0.7500 0.7500
Eu ×4 at 0.2500 0.2500 0.2500
Zr ×4 at 0.0000 0.5000 0.5000
Ti ×4 at 0.0000 0.0000 0.5000
O ×24 at 0.0000 0.7574 0.5000
Volume 126.5 Å³ per formula unit, formation energy -802 kcal/mol
Same arrangement of atoms: SrPrDyFeO6, KLaNbWO6, SrCaNiCeO6, NaCaNbWO6

---

### Rb2PdSe16
Space group P-4b2 (No. 117), 38 atoms in the conventional cell
Cell: a = 12.628 Å, c = 6.788 Å
Rb ×2 at 0.5000 0.0000 0.5000
Rb ×2 at 0.5000 0.5000 0.0000
Pd ×2 at 0.0000 0.0000 0.5000
Se ×8 at 0.1891 0.4230 0.0949
Se ×8 at 0.8115 0.9654 0.4652
Se ×8 at 0.7876 0.2035 0.6348
Se ×8 at 0.9190 0.3072 0.0932
Volume 541.2 Å³ per formula unit, formation energy -135 kcal/mol